Polymorphs of MgBi2O6 (computed, ±1.4 kcal/mol)

A) Pmn2_1, 115.5 Å³ per formula unit, energy above the lowest 30.6 kcal/mol; a = 7.755 Å, b = 5.640 Å, c = 5.283 Å
   Mg (0.000, 0.830, 0.536): 6 O at 2.06–2.18 Å
   Bi (0.752, 0.260, 0.508): 6 O at 2.05–2.13 Å
   O (0.179, 0.578, 0.666): 2 Bi at 2.05–2.10 Å, 1 Mg at 2.10 Å
   O (0.828, 0.025, 0.789): 2 Bi at 2.08 Å, 1 Mg at 2.18 Å
   O (0.000, 0.709, 0.167): 1 Mg at 2.06 Å, 2 Bi at 2.13 Å
   O (0.000, 0.179, 0.381): 2 Bi at 2.09 Å, 1 Mg at 2.13 Å

B) P4_2/mnm, 111.8 Å³ per formula unit, energy above the lowest 0.0 kcal/mol; a = 4.806 Å, c = 9.681 Å
   Mg (0.000, 0.000, 0.000): 6 O at 2.07 Å
   Bi (0.500, 0.500, 0.833): 6 O at 2.08 Å
   O (0.693, 0.693, 0.666): 1 Mg at 2.08 Å, 2 Bi at 2.08 Å
   O (0.304, 0.304, 0.000): 1 Mg at 2.07 Å, 2 Bi at 2.09 Å

---

Polymorphs of MgBi3NbO7 (±7 meV/atom)

A) Cm, 175.5 Å³ per formula unit, energy above the lowest 0 meV/atom
   Mg: 4 O at 1.96–2.13 Å
   Nb: 8 O at 2.00–2.26 Å
   Bi: 2 to 7 O at 2.33–2.59 Å
   O: 0 to 3 Nb at 2.00–2.26 Å, 1 to 4 Bi at 2.33–2.59 Å, 0 to 3 Mg at 1.96–2.13 Å

B) P1, 175.7 Å³ per formula unit, energy above the lowest 5 meV/atom
   Mg: 4 O at 1.96–2.13 Å
   Nb: 8 O at 2.01–2.23 Å
   Bi: 2 to 7 O at 2.34–2.58 Å
   O: 0 to 3 Nb at 2.01–2.23 Å, 1 to 4 Bi at 2.34–2.58 Å, 0 to 3 Mg at 1.96–2.13 Å

C) P1, 220.9 Å³ per formula unit, energy above the lowest 22 meV/atom
   Mg: 5 O at 1.96–2.03 Å
   Nb: 5 O at 1.78–1.98 Å
   Bi: 2 to 4 O at 2.01–2.87 Å
   O: 0 to 2 Nb at 1.78–1.98 Å, 0 to 3 Bi at 2.01–2.87 Å, 0 to 2 Mg at 1.96–2.03 Å

---

Polymorphs of MgBi4Ti2O10 (±3 kcal/mol)

a) P1, 290.6 Å³ per formula unit, energy above the lowest 0.0 kcal/mol
   Mg: 3 O at 1.90–1.97 Å
   Ti: 4 O at 1.73–1.86 Å
   Bi: 3 to 6 O at 2.11–2.90 Å
   O: 0 to 2 Ti at 1.73–1.86 Å, 0 to 4 Bi at 2.11–2.90 Å, 0 to 1 Mg at 1.90–1.97 Å
b) P1, 269.3 Å³ per formula unit, energy above the lowest 25.5 kcal/mol
   Mg: 3 O at 1.99–2.03 Å
   Ti: 6 O at 1.79–2.53 Å
   Bi: 3 to 5 O at 2.06–2.78 Å
   O: 0 to 1 Mg at 1.99–2.03 Å, 1 to 2 Ti at 1.79–2.53 Å, 1 to 3 Bi at 2.06–2.78 Å

---

Polymorphs of MgBi8P8O32 (±8 kcal/mol)

a) P1, 826.9 Å³ per formula unit, relative energy 59.4 kcal/mol; a = 5.454 Å, b = 9.632 Å, c = 16.250 Å, α = 87.1 °, β = 88.0 °, γ = 76.0 °
   Mg: 3 O at 1.90–1.92 Å
   Bi: 5 to 7 O at 2.12–2.89 Å
   P: 4 O at 1.50–1.58 Å
   O: 1 P at 1.50–1.58 Å, 0 to 3 Bi at 2.12–2.89 Å, 0 to 1 Mg at 1.90–1.92 Å
b) P1, 676.5 Å³ per formula unit, relative energy 0.0 kcal/mol; a = 5.365 Å, b = 9.889 Å, c = 13.462 Å, α = 104.3 °, β = 94.5 °, γ = 99.7 °
   Mg: 5 O at 1.96–2.11 Å
   Bi: 5 to 8 O at 2.09–2.92 Å
   P: 4 O at 1.48–1.59 Å
   O: 1 P at 1.48–1.59 Å, 0 to 3 Bi at 2.09–2.92 Å, 0 to 1 Mg at 1.96–2.11 Å